Crystal structures (calculated, from a machine-learned potential, ±0.03 eV/atom)

SmCl3O6
Space group P2/c (No. 13), 20 atoms in the conventional cell
Cell: a = 6.654 Å, b = 8.023 Å, c = 7.488 Å, β = 115.18 °
Sm ×2 at 0.5000 0.6331 0.7500; neighbours 6 O at 2.23–2.35 Å, 4 Cl at 3.17–3.39 Å
Cl ×4 at 0.7339 0.1586 0.6460; neighbours 1 O at 1.74 Å, 1 Sm at 3.17 Å
Cl ×2 at 0.0000 0.5494 0.7500; neighbours 2 O at 1.57 Å, 2 Sm at 3.39 Å
O ×4 at 0.9112 0.0040 0.1568; neighbours 1 O at 1.39 Å, 1 Cl at 1.74 Å
O ×4 at 0.4811 0.4228 0.5481; neighbours 1 O at 1.51 Å, 2 Sm at 2.23–2.33 Å
O ×4 at 0.1149 0.6622 0.6487; neighbours 1 Cl at 1.57 Å, 1 Sm at 2.35 Å
Volume 180.9 Å³ per formula unit, formation energy -0.657 eV/atom

Sm2Ta2Cl2O7
Space group C2/m (No. 12), 26 atoms in the conventional cell
Cell: a = 15.218 Å, b = 3.890 Å, c = 6.837 Å, β = 114.00 °
Sm ×4 at 0.1935 0.5000 0.6651; neighbours 6 O at 2.33–2.55 Å, 3 Cl at 2.84 Å
Ta ×4 at 0.0347 0.0000 0.3003; neighbours 6 O at 1.90–2.23 Å
Cl ×4 at 0.3217 0.0000 0.9341; neighbours 3 Sm at 2.84 Å
O ×4 at 0.0465 0.5000 0.3414; neighbours 2 Ta at 1.96 Å, 1 Sm at 2.42 Å
O ×4 at 0.0831 0.0000 0.6556; neighbours 2 Ta at 1.94–2.23 Å, 2 Sm at 2.55 Å
O ×2 at 0.5000 0.5000 0.0000; neighbours 2 Ta at 1.90 Å
O ×4 at 0.1766 0.0000 0.4330; neighbours 1 Ta at 1.97 Å, 3 Sm at 2.33–2.46 Å
Volume 184.9 Å³ per formula unit, formation energy -3.289 eV/atom

SmTiClO3
Space group C2/m (No. 12), 24 atoms in the conventional cell
Cell: a = 9.692 Å, b = 3.925 Å, c = 10.037 Å, β = 106.67 °
Sm ×4 at 0.7188 0.5000 0.2038; neighbours 4 O at 2.20–2.54 Å, 4 Cl at 2.90–3.08 Å
Ti ×4 at 0.1208 0.5000 0.4346; neighbours 6 O at 1.84–2.08 Å
Cl ×4 at 0.8878 0.0000 0.0977; neighbours 4 Sm at 2.90–3.08 Å
O ×4 at 0.1678 0.0000 0.4384; neighbours 3 Ti at 2.01–2.08 Å, 1 Sm at 2.54 Å
O ×4 at 0.6486 0.0000 0.2582; neighbours 1 Ti at 1.87 Å, 2 Sm at 2.20 Å
O ×4 at 0.9227 0.5000 0.3789; neighbours 2 Ti at 1.84–2.03 Å, 1 Sm at 2.24 Å
Volume 91.4 Å³ per formula unit, formation energy -3.370 eV/atom

SnCl2O2
Space group P2_1/c (No. 14), 20 atoms in the conventional cell
Cell: a = 7.120 Å, b = 6.920 Å, c = 10.195 Å, β = 95.79 °
Sn ×4 at 0.6220 0.2745 0.9153; neighbours 5 Cl at 2.51–3.21 Å
Cl ×4 at 0.5796 0.4423 0.6886; neighbours 3 Sn at 2.58–3.21 Å
Cl ×4 at 0.7056 0.6212 0.0452; neighbours 2 Sn at 2.51–2.78 Å
O ×4 at 0.0155 0.2527 0.1878; neighbours 1 O at 1.21 Å
O ×4 at 0.9502 0.9021 0.8588; neighbours 1 O at 1.21 Å
Volume 124.9 Å³ per formula unit, formation energy -0.672 eV/atom

SnCl8O25
Space group P3 (No. 143), 102 atoms in the conventional cell
Cell: a = 15.654 Å, c = 7.217 Å
Sn ×1 at 0.6667 0.3333 0.0988; neighbours 6 O at 2.04–2.06 Å, 6 Cl at 3.20–3.31 Å
Sn ×1 at 0.0000 0.0000 0.7426; neighbours 6 O at 2.04 Å, 6 Cl at 3.25 Å
Sn ×1 at 0.3333 0.6667 0.0600; neighbours 6 O at 2.04 Å, 6 Cl at 3.21–3.29 Å
Cl ×3 at 0.6833 0.9943 0.7695
Cl ×3 at 0.5950 0.5787 0.4150; neighbours 1 O at 1.47 Å
Cl ×3 at 0.6757 0.1581 0.3401; neighbours 4 O at 1.41–1.54 Å, 1 Sn at 3.31 Å
Cl ×3 at 0.4822 0.1408 0.9261; neighbours 4 O at 1.41–1.56 Å, 1 Sn at 3.20 Å
Cl ×3 at 0.8726 0.0635 0.4778; neighbours 4 O at 1.40–1.54 Å, 1 Sn at 3.26 Å
Cl ×3 at 0.0937 0.2132 0.9472; neighbours 4 O at 1.40–1.54 Å, 1 Sn at 3.25 Å
Cl ×3 at 0.1618 0.6954 0.2412; neighbours 4 O at 1.41–1.55 Å, 1 Sn at 3.21 Å
Cl ×3 at 0.3739 0.8600 0.8129; neighbours 4 O at 1.41–1.53 Å, 1 Sn at 3.29 Å
O ×3 at 0.6242 0.2147 0.2734; neighbours 1 Cl at 1.54 Å, 1 Sn at 2.06 Å
O ×3 at 0.6912 0.1125 0.1858; neighbours 1 Cl at 1.41 Å
O ×3 at 0.6045 0.0883 0.4666; neighbours 1 Cl at 1.43 Å
O ×3 at 0.7635 0.2259 0.4314; neighbours 1 Cl at 1.41 Å
O ×3 at 0.5471 0.2553 0.9318; neighbours 1 Cl at 1.56 Å, 1 Sn at 2.04 Å
O ×3 at 0.4200 0.1138 0.0840; neighbours 1 Cl at 1.42 Å
O ×3 at 0.4290 0.1223 0.7588; neighbours 1 Cl at 1.41 Å
O ×3 at 0.5474 0.1032 0.9296; neighbours 1 Cl at 1.41 Å
O ×3 at 0.8868 0.9846 0.5792; neighbours 1 Cl at 1.54 Å, 1 Sn at 2.04 Å
O ×3 at 0.7668 0.0220 0.4805; neighbours 1 Cl at 1.45 Å
O ×3 at 0.9231 0.1518 0.5799; neighbours 1 Cl at 1.41 Å
O ×3 at 0.9061 0.0691 0.2954; neighbours 1 Cl at 1.40 Å
O ×3 at 0.0089 0.1071 0.9186; neighbours 1 Cl at 1.54 Å, 1 Sn at 2.05 Å
O ×3 at 0.0926 0.2726 0.8037; neighbours 1 Cl at 1.40 Å
O ×3 at 0.0796 0.2381 0.1259; neighbours 1 Cl at 1.40 Å
O ×3 at 0.1837 0.2038 0.9384; neighbours 1 Cl at 1.49 Å
O ×3 at 0.2730 0.7281 0.2265; neighbours 1 Cl at 1.55 Å, 1 Sn at 2.04 Å
O ×3 at 0.1361 0.7245 0.0741; neighbours 1 Cl at 1.42 Å
O ×3 at 0.1570 0.7467 0.3973; neighbours 1 Cl at 1.41 Å
O ×3 at 0.1106 0.5916 0.2636; neighbours 1 Cl at 1.42 Å
O ×3 at 0.4021 0.7860 0.8883; neighbours 1 Cl at 1.53 Å, 1 Sn at 2.04 Å
O ×3 at 0.3550 0.9043 0.9663; neighbours 1 Cl at 1.41 Å
O ×3 at 0.2913 0.8086 0.6958; neighbours 1 Cl at 1.41 Å
O ×3 at 0.4598 0.9276 0.7124; neighbours 1 Cl at 1.42 Å
O ×3 at 0.6547 0.6865 0.3946; neighbours 1 Cl at 1.47 Å
Volume 510.5 Å³ per formula unit, formation energy 0.097 eV/atom

SnCl4O5
Space group P-1 (No. 2), 20 atoms in the conventional cell
Cell: a = 6.924 Å, b = 7.340 Å, c = 9.702 Å, α = 77.37 °, β = 77.37 °, γ = 71.06 °
Sn ×2 at 0.2175 0.7744 0.3133; neighbours 1 O at 1.97 Å, 4 Cl at 2.27–2.96 Å
Cl ×2 at 0.5083 0.7494 0.3986; neighbours 1 Sn at 2.28 Å
Cl ×2 at 0.0467 0.5719 0.1576; neighbours 1 O at 1.70 Å, 1 Sn at 2.96 Å
Cl ×2 at 0.1272 0.0476 0.1494; neighbours 1 Sn at 2.27 Å
Cl ×2 at 0.9489 0.7725 0.4992; neighbours 1 Sn at 2.29 Å
O ×2 at 0.6179 0.7125 0.0973
O ×2 at 0.2613 0.5393 0.2296; neighbours 1 Cl at 1.70 Å, 1 Sn at 1.97 Å
O ×2 at 0.4004 0.8453 0.8614; neighbours 1 O at 1.27 Å
O ×2 at 0.3181 0.6687 0.7457; neighbours 1 O at 1.27 Å
O ×2 at 0.3814 0.8132 0.7427; neighbours 2 O at 1.27 Å
Volume 224.6 Å³ per formula unit, formation energy -0.118 eV/atom

SrCl2O6
Space group P1 (No. 1), 9 atoms in the conventional cell
Cell: a = 4.099 Å, b = 6.462 Å, c = 6.987 Å, α = 97.90 °, β = 105.01 °, γ = 108.30 °
Sr ×1 at 0.2720 0.1953 0.2381; neighbours 7 O at 2.43–3.34 Å, 4 Cl at 3.27–3.73 Å
Cl ×1 at 0.2974 0.2253 0.7124; neighbours 1 O at 1.73 Å, 2 Sr at 3.27–3.73 Å
Cl ×1 at 0.5561 0.6904 0.1241; neighbours 1 O at 1.74 Å, 2 Sr at 3.33–3.46 Å
O ×1 at 0.6929 0.3824 0.9107; neighbours 1 O at 1.43 Å, 1 Cl at 1.73 Å, 1 Sr at 3.34 Å
O ×1 at 0.4726 0.8594 0.3074; neighbours 1 O at 1.43 Å, 1 Cl at 1.74 Å, 1 Sr at 2.61 Å
O ×1 at 0.8716 0.5991 0.5594; neighbours 1 O at 1.21 Å, 1 Sr at 3.06 Å
O ×1 at 0.7270 0.2568 0.0632; neighbours 1 O at 1.43 Å, 2 Sr at 2.43 Å
O ×1 at 0.7717 0.0683 0.3920; neighbours 1 O at 1.43 Å, 2 Sr at 2.49–2.52 Å
O ×1 at 0.8386 0.7229 0.6925; neighbours 1 O at 1.21 Å
Volume 164.8 Å³ per formula unit, formation energy -0.563 eV/atom

SrCl2O2
Space group C2/c (No. 15), 20 atoms in the conventional cell
Cell: a = 8.153 Å, b = 8.022 Å, c = 7.708 Å, β = 110.18 °
Sr ×4 at 0.5000 0.6593 0.7500; neighbours 6 Cl at 2.91–3.02 Å, 2 O at 3.03 Å
Cl ×8 at 0.8053 0.1023 0.3547; neighbours 3 Sr at 2.91–3.02 Å
O ×8 at 0.4952 0.0709 0.5236; neighbours 1 O at 1.20 Å, 1 Sr at 3.03 Å
Volume 118.3 Å³ per formula unit, formation energy -1.645 eV/atom


Crystal structure (±0.03 eV per atom)

### SrCl2O2
Space group C2/c (No. 15), 20 atoms in the conventional cell
Cell: a = 9.699 Å, b = 5.739 Å, c = 7.486 Å, β = 103.75 °
Sr ×4 at 0.0000 0.6398 0.2500
Cl ×8 at 0.6721 0.4008 0.7041
O ×8 at 0.0801 0.3140 0.0839
Volume 101.2 Å³ per formula unit, formation energy -7.08 eV per formula unit